Polymorphs of MgRh2Sb (calculated, from a machine-learned potential, ±0.6 kcal/mol)

A) Fm-3m, 61.5 Å³ per formula unit, relative energy 1.5 kcal/mol; a = 6.265 Å
   Mg (0.500, 0.000, 0.000): 8 Rh at 2.71 Å, 6 Sb at 3.13 Å
   Sb (0.000, 0.000, 0.000): 8 Rh at 2.71 Å, 6 Mg at 3.13 Å
   Rh (0.250, 0.250, 0.250): 4 Sb at 2.71 Å, 4 Mg at 2.71 Å, 6 Rh at 3.13 Å
B) P4/mmm, 61.7 Å³ per formula unit, relative energy 0.0 kcal/mol; a = 4.207 Å, c = 3.488 Å
   Mg (0.500, 0.500, 0.500): 8 Rh at 2.73 Å, 4 Sb at 2.97 Å, 2 Mg at 3.49 Å
   Sb (0.000, 0.000, 0.500): 8 Rh at 2.73 Å, 4 Mg at 2.97 Å
   Rh (0.500, 0.000, 0.000): 4 Mg at 2.73 Å, 4 Sb at 2.73 Å, 6 Rh at 2.97–3.49 Å

---

Polymorphs of Sc2CoRh

a) Fm-3m, 63.6 Å³ per formula unit, energy above the lowest 0.0 kcal/mol; a = 6.336 Å
   Sc (0.750, 0.750, 0.250): 4 Rh at 2.74 Å, 4 Co at 2.74 Å, 6 Sc at 3.17 Å
   Co (0.500, 0.500, 0.500): 8 Sc at 2.74 Å, 6 Rh at 3.17 Å
   Rh (0.500, 0.000, 0.500): 8 Sc at 2.74 Å, 6 Co at 3.17 Å

b) Amm2, 66.6 Å³ per formula unit, energy above the lowest 19.5 kcal/mol; a = 4.298 Å, b = 3.160 Å, c = 9.806 Å
   Sc (0.000, 0.000, 0.770): 3 Co at 2.62–2.77 Å, 4 Rh at 2.74 Å, 8 Sc at 3.16–3.58 Å
   Sc (0.500, 0.000, 0.478): 3 Rh at 2.65–2.75 Å, 4 Co at 2.73 Å, 8 Sc at 3.16–3.58 Å
   Co (0.000, 0.500, 0.538): 7 Sc at 2.62–2.77 Å, 2 Rh at 2.72 Å, 2 Co at 3.16 Å
   Rh (0.500, 0.500, 0.708): 7 Sc at 2.65–2.75 Å, 2 Co at 2.72 Å, 2 Rh at 3.16 Å

---

Crystal structure (±1.2 kcal/mol per atom)

Sc3Rh5B2
Space group P4/mbm (No. 127), 20 atoms in the conventional cell
Cell: a = 9.410 Å, c = 3.080 Å
Sc ×4 at 0.8249 0.3249 0.0000
Sc ×2 at 0.5000 0.5000 0.0000
B ×4 at 0.6223 0.1223 0.0000
Rh ×8 at 0.7225 0.5711 0.5000
Rh ×2 at 0.5000 0.0000 0.5000
Volume 136.4 Å³ per formula unit, formation energy -208 kcal/mol
Same arrangement of atoms: Ta3Ru5B2, Sc3Ir5B2, Nb3Ru5B2

---

Crystal structures

### ScRh2Tl
Space group Fm-3m (No. 225), 16 atoms in the conventional cell
Cell: a = 6.407 Å
Sc ×4 at 0.0000 0.0000 0.0000; neighbours 8 Rh at 2.77 Å, 6 Tl at 3.20 Å
Tl ×4 at 0.5000 0.5000 0.5000; neighbours 8 Rh at 2.77 Å, 6 Sc at 3.20 Å
Rh ×8 at 0.7500 0.2500 0.2500; neighbours 4 Sc at 2.77 Å, 4 Tl at 2.77 Å, 6 Rh at 3.20 Å
Volume 65.7 Å³ per formula unit, formation energy -63 kcal/mol
Same arrangement of atoms: CrCu2Si, Hf2VTc, Ti2MoIr, Rh2ZnGa

### Sc2RhZn
Space group Fm-3m (No. 225), 16 atoms in the conventional cell
Cell: a = 6.530 Å
Sc ×8 at 0.2500 0.2500 0.2500; neighbours 4 Rh at 2.83 Å, 4 Zn at 2.83 Å, 6 Sc at 3.26 Å
Zn ×4 at 0.0000 0.0000 0.0000; neighbours 8 Sc at 2.83 Å, 6 Rh at 3.26 Å
Rh ×4 at 0.0000 0.0000 0.5000; neighbours 8 Sc at 2.83 Å, 6 Zn at 3.26 Å
Volume 69.6 Å³ per formula unit, formation energy -60 kcal/mol
Same arrangement of atoms: LiNi2Sb, Ti2TcAl, LiCoAl2, PuPd2Bi